# Crystal structure (computed, ±0.03 eV/atom)

### Na2Ti2O5
Space group Pbcn (No. 60), 36 atoms in the conventional cell
Cell: a = 6.591 Å, b = 5.527 Å, c = 16.294 Å
Na ×8 at 0.5953 0.7108 0.4433
Ti ×8 at 0.6019 0.2079 0.1481
O ×4 at 0.5000 0.2696 0.2500
O ×8 at 0.5678 0.2908 0.4282
O ×8 at 0.6621 0.8838 0.1319
Volume 148.4 Å³ per formula unit, formation energy -2.806 eV/atom